# Relaxed crystal structures (computed, ±0.03 eV per atom)

EuDyTi4O12
Space group Amm2 (No. 38), 36 atoms in the conventional cell
Cell: a = 7.531 Å, b = 7.801 Å, c = 7.512 Å
Eu ×2; neighbours 10 O at 2.38–2.99 Å
Dy ×2; neighbours 10 O at 2.16–3.09 Å
Ti ×8; neighbours 6 O at 1.83–2.17 Å
O ×8; neighbours 2 Ti at 1.83–2.03 Å, 1 Eu at 2.38 Å, 1 Dy at 3.09 Å
O ×4; neighbours 2 Ti at 2.17 Å, 1 Dy at 2.49 Å, 1 Eu at 2.57 Å
O ×4; neighbours 2 Ti at 1.86 Å, 1 Dy at 2.27 Å
O ×4; neighbours 2 Ti at 1.95 Å, 1 Dy at 2.16 Å
O ×4; neighbours 2 Ti at 1.91 Å, 2 Eu at 2.46–2.99 Å
Volume 220.7 Å³ per formula unit, formation energy −54.29 eV per formula unit

---

Eu2DyWO6
Space group Fm-3m (No. 225), 40 atoms in the conventional cell
Cell: a = 8.261 Å
Eu ×8; neighbours 12 O at 2.92 Å
Dy ×4; neighbours 6 O at 2.18 Å
W ×4; neighbours 6 O at 1.95 Å
O ×24; neighbours 1 W at 1.95 Å, 1 Dy at 2.18 Å, 4 Eu at 2.92 Å
Volume 141.0 Å³ per formula unit, formation energy −30.48 eV per formula unit

---

EuDy2Se4
Space group Pnma (No. 62), 28 atoms in the conventional cell
Cell: a = 12.358 Å, b = 4.121 Å, c = 14.837 Å
Eu ×4; neighbours 8 Se at 3.17–3.42 Å
Dy ×4; neighbours 6 Se at 2.78–2.87 Å
Dy ×4; neighbours 6 Se at 2.81–2.87 Å
Se ×4; neighbours 3 Dy at 2.84–2.87 Å, 2 Eu at 3.17 Å
Se ×4; neighbours 3 Dy at 2.78–2.81 Å, 2 Eu at 3.36–3.42 Å
Se ×4; neighbours 3 Dy at 2.86 Å, 2 Eu at 3.17 Å
Se ×4; neighbours 3 Dy at 2.83–2.86 Å, 2 Eu at 3.19 Å
Volume 188.9 Å³ per formula unit, formation energy −15.76 eV per formula unit

# Relaxed crystal structure (±3 kJ/mol per atom)

DyF3
Space group P-3c1 (No. 165), 24 atoms in the conventional cell
Cell: a = 6.781 Å, c = 6.949 Å
Dy ×6 at 0.3453 0.0000 0.2500; neighbours 11 F at 2.27–2.93 Å
F ×2 at 0.0000 0.0000 0.2500; neighbours 3 Dy at 2.34 Å
F ×4 at 0.3333 0.6667 0.1825; neighbours 3 Dy at 2.27 Å
F ×12 at 0.3738 0.3073 0.0789; neighbours 4 Dy at 2.32–2.93 Å
Volume 46.1 Å³ per formula unit, formation energy −1690 kJ/mol
Same arrangement of atoms: ErH3, YF3, LaF3, PrF3